# Crystal structure (calculated, ±0.05 eV/atom)

### Na3Tl
Space group I4/mmm (No. 139), 8 atoms in the conventional cell
Cell: a = 4.872 Å, c = 9.667 Å
Na ×4 at 0.0000 0.5000 0.2500; neighbours 8 Na at 3.43 Å, 4 Tl at 3.43 Å
Na ×2 at 0.0000 0.0000 0.5000; neighbours 8 Na at 3.43 Å, 4 Tl at 3.44 Å
Tl ×2 at 0.0000 0.0000 0.0000; neighbours 12 Na at 3.43 Å
Volume 114.7 Å³ per formula unit, formation energy −0.084 eV/atom


# Crystal structure (±1.2 kcal/mol per atom)

Nb3Tl
Space group Pm-3n (No. 223), 8 atoms in the conventional cell
Cell: a = 5.309 Å
Nb ×6; neighbours 10 Nb at 2.65–3.25 Å, 4 Tl at 2.97 Å
Tl ×2; neighbours 12 Nb at 2.97 Å
Volume 74.8 Å³ per formula unit, formation energy 7 kcal/mol
Same arrangement of atoms: Mo3Ir, Mo3Sn, ZrMo3, Ta3Au


# Polymorphs of TlCuNb3Cl9 (±7 meV/atom)

A) P-1, 340.3 Å³ per formula unit, energy above the lowest 81 meV/atom
   Nb: 4 to 5 Cl at 2.43–2.60 Å, 2 to 4 Nb at 2.87 Å
   Tl: 7 Cl at 2.80–3.58 Å
   Cu: 3 Cl at 2.20–2.33 Å
   Cl: 0 to 2 Nb at 2.43–2.60 Å, 0 to 2 Tl at 2.80–3.58 Å, 0 to 1 Cu at 2.20–2.33 Å

B) P-1, 309.9 Å³ per formula unit, energy above the lowest 0 meV/atom
   Nb: 5 Cl at 2.44–2.63 Å
   Tl: 12 Cl at 3.22–3.56 Å
   Cu: 4 Cl at 2.28–2.52 Å
   Cl: 1 to 2 Nb at 2.44–2.63 Å, 1 to 2 Tl at 3.22–3.56 Å, 0 to 2 Cu at 2.28–2.52 Å


# Crystal structure (±3 kJ/mol per atom)

### Tl3CuNb2Se12
Space group P2_1/c (No. 14), 72 atoms in the conventional cell
Cell: a = 9.517 Å, b = 13.126 Å, c = 16.832 Å, β = 117.72 °
Nb ×4 at 0.4079 0.2237 0.5826; neighbours 7 Se at 2.44–2.85 Å
Nb ×4 at 0.2189 0.7239 0.2237; neighbours 7 Se at 2.46–2.79 Å
Tl ×4 at 0.8908 0.5908 0.2658; neighbours 8 Se at 3.02–3.76 Å
Tl ×4 at 0.2386 0.5804 0.9969; neighbours 9 Se at 3.20–3.68 Å
Tl ×4 at 0.6798 0.6177 0.6492; neighbours 9 Se at 3.24–3.75 Å
Cu ×4 at 0.1050 0.1873 0.4268; neighbours 4 Se at 2.40–2.50 Å
Se ×4 at 0.3614 0.6018 0.8243; neighbours 1 Se at 2.36 Å, 2 Nb at 2.58–2.79 Å, 2 Tl at 3.33–3.61 Å
Se ×4 at 0.3903 0.4347 0.1688; neighbours 1 Se at 2.36 Å, 1 Nb at 2.59 Å, 2 Tl at 3.20–3.49 Å
Se ×4 at 0.6604 0.2211 0.8769; neighbours 1 Se at 2.38 Å, 1 Nb at 2.55 Å, 2 Tl at 3.21–3.35 Å
Se ×4 at 0.9383 0.2928 0.1992; neighbours 1 Nb at 2.56 Å, 1 Se at 2.81 Å, 3 Tl at 3.02–3.53 Å
Se ×4 at 0.0862 0.9389 0.6611; neighbours 1 Cu at 2.40 Å, 1 Nb at 2.46 Å, 4 Tl at 3.12–3.75 Å
Se ×4 at 0.9985 0.1133 0.0163; neighbours 2 Se at 2.39–2.47 Å, 1 Tl at 3.33 Å
Se ×4 at 0.4983 0.3229 0.7503; neighbours 1 Se at 2.38 Å, 2 Nb at 2.59–2.85 Å, 1 Tl at 3.76 Å
Se ×4 at 0.0073 0.6400 0.6305; neighbours 2 Se at 2.47–2.81 Å, 1 Cu at 2.50 Å, 1 Nb at 2.60 Å, 2 Tl at 3.29–3.40 Å
Se ×4 at 0.6094 0.9181 0.9398; neighbours 1 Se at 2.41 Å, 1 Nb at 2.57 Å, 2 Tl at 3.30–3.58 Å
Se ×4 at 0.1272 0.2273 0.5736; neighbours 1 Se at 2.39 Å, 1 Cu at 2.44 Å, 1 Nb at 2.60 Å, 2 Tl at 3.66 Å
Se ×4 at 0.3525 0.8429 0.8968; neighbours 1 Se at 2.41 Å, 2 Nb at 2.65–2.73 Å, 1 Tl at 3.67 Å
Se ×4 at 0.6373 0.8430 0.5629; neighbours 1 Cu at 2.41 Å, 1 Nb at 2.44 Å, 4 Tl at 3.24–3.64 Å
Volume 465.3 Å³ per formula unit, formation energy -851 kJ/mol


# Polymorphs of TlNbO3 (±7 meV/atom)

A) Cc, 74.9 Å³ per formula unit, energy above the lowest 0 meV/atom
   Nb: 6 O at 1.88–2.13 Å
   Tl: 6 O at 2.52–3.12 Å
   O: 2 Nb at 1.88–2.13 Å, 2 Tl at 2.52–3.12 Å
B) P1, 74.9 Å³ per formula unit, energy above the lowest 0 meV/atom
   Nb: 6 O at 1.88–2.13 Å
   Tl: 5 to 6 O at 2.45–3.04 Å
   O: 2 Nb at 1.88–2.13 Å, 1 to 2 Tl at 2.45–3.04 Å
C) Cm, 67.9 Å³ per formula unit, energy above the lowest 55 meV/atom
   Nb: 6 O at 1.85–2.31 Å
   Tl: 12 O at 2.75–3.07 Å
   O: 2 Nb at 1.85–2.31 Å, 4 Tl at 2.75–3.07 Å


# Crystal structures (±5 kJ/mol per atom)

TlNbP2O8
Space group P2_1/c (No. 14), 48 atoms in the conventional cell
Cell: a = 5.017 Å, b = 12.791 Å, c = 11.880 Å, β = 111.05 °
Nb ×4 at 0.9014 0.0717 0.2039
Tl ×4 at 0.7295 0.3814 0.0255
P ×4 at 0.4167 0.2508 0.7113
P ×4 at 0.6979 0.0881 0.8880
O ×4 at 0.8792 0.1018 0.0175
O ×4 at 0.1425 0.5530 0.6934
O ×4 at 0.2477 0.3380 0.7423
O ×4 at 0.5811 0.2979 0.3432
O ×4 at 0.5574 0.9827 0.1306
O ×4 at 0.2535 0.1692 0.6268
O ×4 at 0.9436 0.0523 0.3531
O ×4 at 0.6534 0.2004 0.1746
Volume 177.9 Å³ per formula unit, formation energy -2826 kJ/mol

Rb2ZnBr4
Space group Pnma (No. 62), 28 atoms in the conventional cell
Cell: a = 9.615 Å, b = 7.476 Å, c = 13.251 Å
Rb ×4 at 0.5213 0.7500 0.1726
Rb ×4 at 0.8789 0.7500 0.9227
Zn ×4 at 0.2756 0.7500 0.9243
Br ×4 at 0.5230 0.7500 0.9113
Br ×4 at 0.1863 0.7500 0.0946
Br ×8 at 0.1740 0.4926 0.8462
Volume 238.1 Å³ per formula unit, formation energy -1129 kJ/mol

AgBiP2S6
Space group P-1 (No. 2), 20 atoms in the conventional cell
Cell: a = 6.379 Å, b = 7.130 Å, c = 9.541 Å, α = 92.10 °, β = 91.19 °, γ = 94.80 °
Ag ×2 at 0.0576 0.0229 0.2994
Bi ×2 at 0.5350 0.3643 0.7711
P ×2 at 0.9421 0.6088 0.0714
P ×2 at 0.4424 0.8804 0.5646
S ×2 at 0.1794 0.8206 0.0774
S ×2 at 0.6832 0.7201 0.5891
S ×2 at 0.1210 0.5112 0.7470
S ×2 at 0.6846 0.6996 0.9734
S ×2 at 0.6596 0.9979 0.2529
S ×2 at 0.8003 0.2544 0.5477
Volume 216.0 Å³ per formula unit, formation energy -299 kJ/mol

Na3AlU6F30
Space group P-3c1 (No. 165), 80 atoms in the conventional cell
Cell: a = 9.742 Å, c = 12.863 Å
Na ×4 at 0.6667 0.3333 0.3393
Na ×2 at 0.0000 0.0000 0.5000
U ×12 at 0.0757 0.3981 0.3972
Al ×2 at 0.0000 0.0000 0.2500
F ×12 at 0.8670 0.3013 0.2839
F ×12 at 0.8829 0.1870 0.4833
F ×12 at 0.1205 0.5353 0.5514
F ×12 at 0.0765 0.1717 0.3335
F ×12 at 0.3414 0.5110 0.3619
Volume 528.6 Å³ per formula unit, formation energy -14970 kJ/mol
Same arrangement of atoms: Na3FeU6F30, Na3GaU6F30, Na3CrU6F30, Na3Np6FeF30

LiMn4P3O12
Space group Pnma (No. 62), 80 atoms in the conventional cell
Cell: a = 6.391 Å, b = 14.389 Å, c = 9.822 Å
Li ×4 at 0.5793 0.7500 0.2364
Mn ×8 at 0.6463 0.0974 0.9399
Mn ×8 at 0.6583 0.3937 0.3385
P ×4 at 0.4923 0.2500 0.0916
P ×8 at 0.3498 0.5716 0.3672
O ×8 at 0.5987 0.9853 0.7203
O ×8 at 0.4700 0.3995 0.5383
O ×4 at 0.4542 0.7500 0.0605
O ×8 at 0.4126 0.6601 0.8523
O ×8 at 0.1704 0.9498 0.4701
O ×8 at 0.2903 0.6484 0.2679
O ×4 at 0.2551 0.2500 0.1165
Volume 225.8 Å³ per formula unit, formation energy -4846 kJ/mol

HoPt2Si2
Space group P4/nmm (No. 129), 10 atoms in the conventional cell, origin choice 2
Cell: a = 4.117 Å, c = 9.875 Å
Ho ×2 at 0.2500 0.2500 0.7474
Si ×2 at 0.2500 0.2500 0.1359
Si ×2 at 0.7500 0.2500 0.5000
Pt ×2 at 0.7500 0.7500 0.6256
Pt ×2 at 0.2500 0.7500 0.0000
Volume 83.7 Å³ per formula unit, formation energy -520 kJ/mol
Same arrangement of atoms: YPt2Si2, YIr2Si2, YPt2Ge2

CsHo3
Space group Pm-3m (No. 221), 4 atoms in the conventional cell
Cell: a = 5.238 Å
Cs ×1 at 0.0000 0.0000 0.0000
Ho ×3 at 0.0000 0.5000 0.5000
Volume 143.7 Å³ per formula unit, formation energy 279 kJ/mol
Same arrangement of atoms: TmRh3, PuRh3, UIn3, ThIn3

Ca2V2O5
Space group Pbam (No. 55), 18 atoms in the conventional cell
Cell: a = 5.486 Å, b = 9.775 Å, c = 3.928 Å
Ca ×4 at 0.1940 0.3703 0.0000
V ×4 at 0.2282 0.1263 0.5000
O ×2 at 0.5000 0.0000 0.5000
O ×4 at 0.0999 0.8026 0.5000
O ×4 at 0.2752 0.6145 0.0000
Volume 105.3 Å³ per formula unit, formation energy -2435 kJ/mol